Relaxed crystal structures (calculated, machine-learned potential, ±5 kJ/mol per atom)

### MgSi2
Space group P-1 (No. 2), 12 atoms in the conventional cell
Cell: a = 3.670 Å, b = 6.231 Å, c = 10.263 Å, α = 72.35 °, β = 88.43 °, γ = 87.92 °
Mg ×2; neighbours 7 Si at 2.78–3.03 Å, 3 Mg at 3.37–3.50 Å
Mg ×2; neighbours 6 Si at 2.63–2.88 Å, 3 Mg at 3.33–3.50 Å
Si ×2; neighbours 4 Si at 2.37–2.60 Å, 3 Mg at 2.82–2.84 Å
Si ×2; neighbours 3 Si at 2.37–2.60 Å, 3 Mg at 2.78–2.97 Å
Si ×2; neighbours 4 Si at 2.36–2.60 Å, 3 Mg at 2.76–2.95 Å
Si ×2; neighbours 3 Si at 2.36–2.56 Å, 4 Mg at 2.63–3.03 Å
Volume 55.9 Å³ per formula unit, formation energy 59 kJ/mol

### Mg6Si5
Space group P1 (No. 1), 22 atoms in the conventional cell
Cell: a = 4.606 Å, b = 8.294 Å, c = 11.723 Å, α = 79.39 °, β = 82.64 °, γ = 77.92 °
Mg ×1; neighbours 3 Si at 2.77–2.89 Å, 7 Mg at 3.12–3.43 Å
Mg ×1; neighbours 6 Si at 2.66–3.00 Å, 5 Mg at 3.07–3.48 Å
Mg ×1; neighbours 6 Si at 2.65–3.08 Å, 4 Mg at 3.14–3.51 Å
Mg ×1; neighbours 4 Si at 2.83–2.89 Å, 8 Mg at 2.97–3.45 Å
Mg ×1; neighbours 4 Si at 2.74–2.82 Å, 5 Mg at 3.04–3.30 Å
Mg ×1; neighbours 4 Si at 2.73–2.93 Å, 8 Mg at 3.01–3.48 Å
Mg ×1; neighbours 7 Si at 2.64–2.94 Å, 4 Mg at 3.00–3.51 Å
Mg ×1; neighbours 5 Si at 2.76–3.09 Å, 4 Mg at 3.00–3.21 Å
Mg ×1; neighbours 4 Si at 2.60–2.76 Å, 4 Mg at 2.99–3.48 Å
Mg ×1; neighbours 5 Si at 2.70–3.13 Å, 6 Mg at 3.04–3.48 Å
Mg ×1; neighbours 4 Si at 2.58–3.09 Å, 7 Mg at 2.97–3.43 Å
Mg ×1; neighbours 3 Si at 2.65–2.74 Å, 8 Mg at 3.14–3.45 Å
Si ×1; neighbours 1 Si at 2.37 Å, 7 Mg at 2.67–2.99 Å
Si ×1; neighbours 3 Si at 2.41–2.53 Å, 5 Mg at 2.73–2.97 Å
Si ×1; neighbours 2 Si at 2.52 Å, 5 Mg at 2.65–2.94 Å
Si ×1; neighbours 1 Si at 2.52 Å, 6 Mg at 2.74–2.89 Å
Si ×1; neighbours 2 Si at 2.37–2.52 Å, 5 Mg at 2.60–2.97 Å
Si ×1; neighbours 3 Si at 2.37–2.41 Å, 3 Mg at 2.67–3.00 Å
Si ×1; neighbours 1 Si at 2.41 Å, 7 Mg at 2.58–3.13 Å
Si ×1; neighbours 3 Si at 2.37–2.39 Å, 4 Mg at 2.65–3.08 Å
Si ×1; neighbours 7 Mg at 2.65–2.83 Å
Si ×1; neighbours 2 Si at 2.39–2.41 Å, 6 Mg at 2.64–3.09 Å
Volume 214.3 Å³ per formula unit, formation energy 70 kJ/mol

### MgSi2
Space group C2/m (No. 12), 24 atoms in the conventional cell
Cell: a = 18.256 Å, b = 3.701 Å, c = 6.760 Å, β = 90.65 °
Mg ×4; neighbours 8 Si at 2.84–3.12 Å, 1 Mg at 3.14 Å
Mg ×4; neighbours 8 Si at 2.66–3.11 Å, 1 Mg at 3.14 Å
Si ×4; neighbours 3 Si at 2.34 Å, 4 Mg at 2.84–2.90 Å
Si ×4; neighbours 4 Si at 2.35–2.50 Å, 4 Mg at 3.00–3.12 Å
Si ×4; neighbours 3 Si at 2.41–2.50 Å, 5 Mg at 2.84–3.01 Å
Si ×4; neighbours 3 Si at 2.34–2.38 Å, 3 Mg at 2.66–3.11 Å
Volume 57.1 Å³ per formula unit, formation energy 43 kJ/mol